Median bond lengths in relaxed crystals (calculated)

bond: Pt(II)–Cl
neighbours: 4
average length, median (Å): 2.31
average length, middle 80% (Å): 2.30–2.31
crystals: 6
example: Cs2PtCl4

* * *

Pt–I: neighbours 4; average length, median 2.60 Å; average length, middle 80% 2.57–2.70 Å; crystals 6; example PtN2I5O2. Pt–I: neighbours 6; average length, median 2.67 Å; average length, middle 80% 2.66–2.77 Å; crystals 12; example Pt3I8.

* * *

bond,neighbours,"average length, median (Å)","average length, middle 80% (Å)",crystals,example
Pu(IV)–Cl,6,2.58,2.58–2.58,4,K2PuCl6

* * *

Rb(I)–Br: neighbours 6; average length, median 3.15 Å; average length, middle 80% 3.12–3.32 Å; crystals 14; example Rb3ScBr6. Rb(I)–Br: neighbours 8; average length, median 3.51 Å; average length, middle 80% 3.46–3.66 Å; crystals 9; example RbBr. Rb(I)–Br: neighbours 12; average length, median 3.97 Å; average length, middle 80% 3.78–4.18 Å; crystals 25; example Rb2LiNdBr6.

* * *

bond,neighbours,"average length, median (Å)","average length, middle 80% (Å)",crystals,example
Rb(I)–F,6,2.60,2.56–2.67,20,RbK2NdF6
Rb(I)–F,10,3.10,2.85–3.11,6,RbCaHfF7
Rb(I)–F,12,3.10,2.92–3.37,41,Rb2KGaF6

* * *

bond     neighbours  average length, median (Å)  average length, middle 80% (Å)  crystals  example
Rb(I)–I  6           3.36                        3.33–3.63                       17        Rb3YI6
Rb(I)–I  12          4.27                        4.11–4.42                       16        CsRb2AlI6